## Crystal structure (computed, from a machine-learned potential, ±0.05 eV/atom)

BaMn2N4
Space group Pa-3 (No. 205), 84 atoms in the conventional cell
Cell: a = 10.576 Å
Ba ×4 at 0.5000 0.5000 0.0000
Ba ×8 at 0.1235 0.8765 0.3765
Mn ×24 at 0.3850 0.6963 0.3493
N ×24 at 0.3735 0.8379 0.2643
N ×24 at 0.4129 0.7286 0.5077
Volume 98.6 Å³ per formula unit, formation energy -0.224 eV/atom
Same arrangement of atoms: BaCr2N4